## Crystal structure (computed, machine-learned potential, ±0.05 eV per atom)

MgIr2Sn
Space group Fm-3m (No. 225), 16 atoms in the conventional cell
Cell: a = 6.271 Å
Mg ×4 at 0.0000 0.0000 0.0000; neighbours 8 Ir at 2.72 Å, 6 Sn at 3.14 Å
Sn ×4 at 0.5000 0.5000 0.5000; neighbours 8 Ir at 2.72 Å, 6 Mg at 3.14 Å
Ir ×8 at 0.2500 0.7500 0.2500; neighbours 4 Sn at 2.72 Å, 4 Mg at 2.72 Å, 6 Ir at 3.14 Å
Volume 61.7 Å³ per formula unit, formation energy -1.42 eV per formula unit
Same arrangement of atoms: PdCu2Au, TaRu2Sn, ZrMnRh2, Ta2MoTc